Crystal structures (calculated, from a machine-learned potential, ±0.03 eV/atom)

### K3Ag2Hf4F23
Space group P2_1/c (No. 14), 64 atoms in the conventional cell
Cell: a = 7.835 Å, b = 11.093 Å, c = 10.082 Å, β = 97.43 °
K ×4 at 0.7848 0.9786 0.3657; neighbours 11 F at 2.56–3.42 Å
K ×2 at 0.5000 0.5000 0.5000; neighbours 10 F at 2.64–3.30 Å
Hf ×4 at 0.9764 0.3172 0.4574; neighbours 8 F at 1.98–2.20 Å
Hf ×4 at 0.6673 0.3050 0.1608; neighbours 8 F at 1.99–2.21 Å
Ag ×4 at 0.3201 0.1618 0.3131; neighbours 6 F at 2.04–2.64 Å
F ×4 at 0.4833 0.3617 0.2653; neighbours 1 Hf at 1.99 Å, 1 Ag at 2.64 Å, 2 K at 2.67–2.81 Å
F ×4 at 0.8465 0.8665 0.1550; neighbours 1 Hf at 1.98 Å, 2 K at 2.56–3.30 Å
F ×4 at 0.8505 0.6833 0.3762; neighbours 1 Hf at 2.02 Å, 1 Ag at 2.20 Å, 1 K at 3.32 Å
F ×4 at 0.8934 0.3363 0.0708; neighbours 2 Hf at 2.12–2.20 Å, 2 K at 2.96 Å
F ×4 at 0.6393 0.4741 0.0879; neighbours 1 Hf at 2.02 Å, 1 Ag at 2.31 Å, 2 K at 2.69–3.42 Å
F ×4 at 0.8123 0.4156 0.3083; neighbours 2 Hf at 2.14 Å
F ×4 at 0.8232 0.2085 0.3148; neighbours 2 Hf at 2.13 Å, 1 K at 2.63 Å
F ×4 at 0.7628 0.1473 0.0588; neighbours 2 Hf at 2.11–2.21 Å, 1 K at 2.64 Å
F ×4 at 0.1197 0.1589 0.4236; neighbours 1 Ag at 2.04 Å, 1 Hf at 2.14 Å, 2 K at 2.64–3.29 Å
F ×4 at 0.5273 0.1449 0.2104; neighbours 1 Ag at 2.04 Å, 1 Hf at 2.18 Å, 2 K at 2.65–3.02 Å
F ×2 at 0.0000 0.5000 0.5000; neighbours 2 Hf at 2.08 Å
F ×4 at 0.4923 0.2180 0.4977; neighbours 1 Hf at 2.02 Å, 1 Ag at 2.24 Å, 1 K at 3.13 Å
Volume 434.5 Å³ per formula unit, formation energy −3.359 eV/atom

### AgHg3Zr3F20
Space group P6_3/m (No. 176), 54 atoms in the conventional cell
Cell: a = 10.613 Å, c = 8.466 Å
Zr ×6 at 0.7233 0.1389 0.2500; neighbours 7 F at 1.99–2.11 Å
Ag ×2 at 0.0000 0.0000 0.2500; neighbours 5 F at 2.12–2.29 Å
Hg ×6 at 0.1635 0.4319 0.2500; neighbours 7 F at 2.23–2.47 Å
F ×12 at 0.7197 0.1452 0.4843; neighbours 1 Zr at 1.99 Å, 1 Hg at 2.26 Å
F ×6 at 0.9447 0.2262 0.2500; neighbours 1 Zr at 2.05 Å, 1 Hg at 2.26 Å
F ×6 at 0.1995 0.2295 0.2500; neighbours 1 Zr at 2.09 Å, 1 Ag at 2.29 Å, 1 Hg at 2.36 Å
F ×2 at 0.3333 0.6667 0.2500; neighbours 3 Hg at 2.23 Å
F ×6 at 0.5510 0.1845 0.2500; neighbours 2 Zr at 2.10 Å
F ×6 at 0.4124 0.4694 0.2500; neighbours 1 Zr at 2.06 Å, 2 Hg at 2.42–2.47 Å
F ×2 at 0.0000 0.0000 0.5000; neighbours 2 Ag at 2.12 Å
Volume 412.9 Å³ per formula unit, formation energy −2.831 eV/atom

### Ag3InF6
Space group P-1 (No. 2), 10 atoms in the conventional cell
Cell: a = 5.920 Å, b = 5.921 Å, c = 5.937 Å, α = 61.61 °, β = 61.67 °, γ = 61.60 °
In ×1 at 0.0000 0.0000 0.0000; neighbours 6 F at 2.06 Å
Ag ×2 at 0.2379 0.2373 0.2370; neighbours 3 F at 2.32 Å
Ag ×1 at 0.5000 0.5000 0.5000; neighbours 6 F at 2.43 Å
F ×2 at 0.6528 0.2065 0.8918; neighbours 1 In at 2.06 Å, 2 Ag at 2.33–2.43 Å
F ×2 at 0.1079 0.3471 0.7973; neighbours 1 In at 2.06 Å, 2 Ag at 2.33–2.43 Å
F ×2 at 0.2059 0.8942 0.6524; neighbours 1 In at 2.06 Å, 2 Ag at 2.32–2.44 Å
Volume 152.5 Å³ per formula unit, formation energy −1.766 eV/atom

### K2AgInF6
Space group Fm-3m (No. 225), 40 atoms in the conventional cell
Cell: a = 8.808 Å
K ×8 at 0.7500 0.7500 0.2500; neighbours 12 F at 3.12 Å
In ×4 at 0.5000 0.5000 0.0000; neighbours 6 F at 2.05 Å
Ag ×4 at 0.5000 0.5000 0.5000; neighbours 6 F at 2.36 Å
F ×24 at 0.5000 0.5000 0.2323; neighbours 1 In at 2.05 Å, 1 Ag at 2.36 Å, 4 K at 3.12 Å
Volume 170.9 Å³ per formula unit, formation energy −2.544 eV/atom

### Na2AgInF6
Space group Fm-3m (No. 225), 40 atoms in the conventional cell
Cell: a = 8.763 Å
Na ×8 at 0.7500 0.2500 0.7500
In ×4 at 0.0000 0.5000 0.0000; neighbours 6 F at 2.04 Å
Ag ×4 at 0.0000 0.5000 0.5000; neighbours 6 F at 2.34 Å
F ×24 at 0.7329 0.0000 0.0000; neighbours 1 In at 2.04 Å, 1 Ag at 2.34 Å
Volume 168.2 Å³ per formula unit, formation energy −2.350 eV/atom

### Ag2NiInF7
Space group Imma (No. 74), 44 atoms in the conventional cell
Cell: a = 7.470 Å, b = 10.556 Å, c = 7.765 Å
In ×4 at 0.0000 0.5000 0.0000; neighbours 6 F at 2.05–2.08 Å
Ni ×4 at 0.2500 0.2500 0.2500; neighbours 6 F at 1.96–2.00 Å
Ag ×4 at 0.5000 0.0000 0.0000; neighbours 6 F at 2.34–2.59 Å
Ag ×4 at 0.2500 0.2500 0.7500; neighbours 4 F at 2.45 Å
F ×8 at 0.5000 0.0999 0.7303; neighbours 1 In at 2.08 Å, 3 Ag at 2.34–2.45 Å
F ×16 at 0.2058 0.6187 0.9308; neighbours 1 Ni at 2.00 Å, 1 In at 2.05 Å, 1 Ag at 2.59 Å
F ×4 at 0.5000 0.7500 0.8259; neighbours 2 Ni at 1.96 Å
Volume 153.1 Å³ per formula unit, formation energy −2.044 eV/atom

* * *

### K2AgIrF6
Space group Fm-3m (No. 225), 40 atoms in the conventional cell
Cell: a = 8.665 Å
K ×8 at 0.7500 0.7500 0.2500; neighbours 12 F at 3.07 Å
Ag ×4 at 0.0000 0.0000 0.0000; neighbours 6 F at 2.33 Å
Ir ×4 at 0.5000 0.5000 0.5000; neighbours 6 F at 2.00 Å
F ×24 at 0.7306 0.0000 0.0000; neighbours 1 Ir at 2.00 Å, 1 Ag at 2.33 Å, 4 K at 3.07 Å
Volume 162.6 Å³ per formula unit, formation energy -2.053 eV/atom

---

### Rb2AgIrF6
Space group Fm-3m (No. 225), 40 atoms in the conventional cell
Cell: a = 8.725 Å
Rb ×8 at 0.2500 0.2500 0.7500; neighbours 12 F at 3.09 Å
Ag ×4 at 0.0000 0.0000 0.5000; neighbours 6 F at 2.36 Å
Ir ×4 at 0.0000 0.5000 0.5000; neighbours 6 F at 2.00 Å
F ×24 at 0.7296 0.0000 0.5000; neighbours 1 Ir at 2.00 Å, 1 Ag at 2.36 Å, 4 Rb at 3.09 Å
Volume 166.1 Å³ per formula unit, formation energy -2.093 eV/atom

---

### KAgF4
Space group I4/mcm (No. 140), 24 atoms in the conventional cell
Cell: a = 5.785 Å, c = 11.528 Å
K ×4 at 0.0000 0.0000 0.2500; neighbours 8 F at 2.66 Å
Ag ×4 at 0.5000 0.0000 0.5000; neighbours 4 F at 1.90 Å
F ×16 at 0.8333 0.3333 0.1145; neighbours 1 Ag at 1.90 Å, 2 K at 2.66 Å
Volume 96.4 Å³ per formula unit, formation energy -1.773 eV/atom